## Relaxed crystal structures (calculated, ±5 kJ/mol per atom)

### Mg14CrMn
Space group P-6m2 (No. 187), 16 atoms in the conventional cell
Cell: a = 6.287 Å, c = 10.067 Å
Mg ×3 at 0.0009 0.5004 0.0000; neighbours 10 Mg at 3.10–3.15 Å, 2 Mn at 3.14 Å
Mg ×3 at 0.0004 0.5002 0.5000; neighbours 10 Mg at 3.11–3.15 Å, 2 Cr at 3.14 Å
Mg ×6 at 0.1623 0.8377 0.2507; neighbours 10 Mg at 3.06–3.23 Å, 1 Cr at 3.07 Å, 1 Mn at 3.08 Å
Mg ×2 at 0.6667 0.3333 0.2494; neighbours 12 Mg at 3.10–3.14 Å
Mn ×1 at 0.0000 0.0000 0.0000; neighbours 12 Mg at 3.08–3.14 Å
Cr ×1 at 0.0000 0.0000 0.5000; neighbours 12 Mg at 3.07–3.14 Å
Volume 344.6 Å³ per formula unit, formation energy 138 kJ/mol
Same arrangement of atoms: Mg14BiSb, Mg14VCu, Mg14AlSn, Mg14CuGa

### Li4Co2Nb3V3O16
Space group P1 (No. 1), 28 atoms in the conventional cell
Cell: a = 5.959 Å, b = 5.971 Å, c = 9.784 Å, α = 90.37 °, β = 92.64 °, γ = 119.53 °
Li ×1 at 0.7108 0.3457 0.9068; neighbours 4 O at 1.95–2.07 Å
Li ×1 at 0.9465 0.9662 0.9983; neighbours 4 O at 1.84–1.95 Å
Li ×1 at 0.0368 0.9936 0.4895; neighbours 4 O at 1.73–2.10 Å
Li ×1 at 0.3232 0.6564 0.3816; neighbours 4 O at 1.92–2.17 Å
Nb ×1 at 0.7976 0.1584 0.2222; neighbours 6 O at 1.94–2.06 Å
Nb ×1 at 0.2347 0.3523 0.7286; neighbours 6 O at 1.83–2.21 Å
Nb ×1 at 0.6895 0.8806 0.6982; neighbours 6 O at 1.87–2.18 Å
V ×1 at 0.3087 0.1614 0.2113; neighbours 6 O at 1.98–2.07 Å
V ×1 at 0.7978 0.6499 0.2136; neighbours 6 O at 1.98–2.06 Å
V ×1 at 0.1772 0.8234 0.7159; neighbours 6 O at 1.95–2.09 Å
Co ×1 at 0.6665 0.3548 0.4806; neighbours 6 O at 2.06–2.27 Å
Co ×1 at 0.2784 0.6469 0.0286; neighbours 4 O at 1.95–2.11 Å
O ×1 at 0.3333 0.1591 0.6083; neighbours 1 Li at 1.88 Å, 1 Nb at 1.94 Å, 1 V at 2.07 Å, 1 Co at 2.20 Å
O ×1 at 0.5003 0.4763 0.3304; neighbours 1 Li at 1.92 Å, 2 V at 1.98 Å, 1 Co at 2.06 Å
O ×1 at 0.6370 0.3100 0.0999; neighbours 1 Li at 1.95 Å, 1 Nb at 1.98 Å, 2 V at 2.06–2.07 Å
O ×1 at 0.9789 0.9988 0.3146; neighbours 1 Li at 1.73 Å, 1 Nb at 1.96 Å, 2 V at 2.03 Å
O ×1 at 0.0260 0.0194 0.8174; neighbours 1 Li at 1.84 Å, 2 Nb at 1.98–2.05 Å, 1 V at 2.07 Å
O ×1 at 0.8583 0.6974 0.6028; neighbours 1 Li at 1.94 Å, 1 V at 1.95 Å, 1 Nb at 2.06 Å, 1 Co at 2.11 Å
O ×1 at 0.5022 0.0252 0.3356; neighbours 1 Nb at 1.94 Å, 1 Li at 1.98 Å, 1 V at 2.07 Å, 1 Co at 2.19 Å
O ×1 at 0.9553 0.4780 0.3335; neighbours 1 Li at 1.94 Å, 1 Nb at 1.95 Å, 1 V at 2.04 Å, 1 Co at 2.14 Å
O ×1 at 0.1142 0.8260 0.1087; neighbours 1 Li at 1.90 Å, 1 Co at 1.95 Å, 2 V at 1.98 Å
O ×1 at 0.8726 0.1764 0.5978; neighbours 2 Nb at 1.87–2.21 Å, 1 Li at 2.10 Å, 1 Co at 2.27 Å
O ×1 at 0.0784 0.5270 0.8349; neighbours 1 V at 1.97 Å, 1 Nb at 2.02 Å, 1 Li at 2.07 Å, 1 Co at 2.11 Å
O ×1 at 0.5301 0.9962 0.8184; neighbours 1 Nb at 1.87 Å, 1 Li at 1.98 Å, 1 V at 2.04 Å
O ×1 at 0.3490 0.6559 0.6035; neighbours 2 Nb at 1.98–2.03 Å, 1 V at 2.09 Å, 1 Li at 2.17 Å
O ×1 at 0.1119 0.2936 0.1028; neighbours 1 Li at 1.95 Å, 1 V at 1.98 Å, 1 Co at 2.00 Å, 1 Nb at 2.06 Å
O ×1 at 0.5489 0.5402 0.8218; neighbours 2 Nb at 1.83–2.18 Å, 1 Li at 2.00 Å
O ×1 at 0.6410 0.8258 0.1037; neighbours 1 Li at 1.94 Å, 1 Co at 1.98 Å, 1 V at 2.01 Å, 1 Nb at 2.05 Å
Volume 302.4 Å³ per formula unit, formation energy -6507 kJ/mol